## Crystal structures (computed, machine-learned potential, ±1.2 kcal/mol per atom)

Al10Si2O19
Space group Pm (No. 6), 31 atoms in the conventional cell
Cell: a = 7.361 Å, b = 2.901 Å, c = 15.954 Å, β = 90.04 °
Al ×1 at 0.0111 0.0000 0.9947
Al ×1 at 0.9877 0.0000 0.5020
Al ×1 at 0.3472 0.5000 0.0873
Al ×1 at 0.2553 0.5000 0.6372
Al ×1 at 0.6453 0.5000 0.9311
Al ×1 at 0.7712 0.5000 0.3511
Al ×1 at 0.7493 0.5000 0.1115
Al ×1 at 0.8358 0.5000 0.6598
Al ×1 at 0.5169 0.0000 0.7646
Al ×1 at 0.4855 0.0000 0.2463
Si ×1 at 0.1404 0.5000 0.8108
Si ×1 at 0.1588 0.5000 0.3439
O ×1 at 0.5911 0.0000 0.8762
O ×1 at 0.8761 0.0000 0.0936
O ×1 at 0.3548 0.5000 0.7964
O ×1 at 0.6606 0.5000 0.7326
O ×1 at 0.1270 0.5000 0.5482
O ×1 at 0.3443 0.5000 0.2908
O ×1 at 0.8765 0.5000 0.9521
O ×1 at 0.0561 0.5000 0.7158
O ×1 at 0.9747 0.5000 0.2927
O ×1 at 0.1707 0.5000 0.0133
O ×1 at 0.5625 0.5000 0.0348
O ×1 at 0.6191 0.5000 0.2016
O ×1 at 0.8711 0.5000 0.4526
O ×1 at 0.0889 0.0000 0.8547
O ×1 at 0.1655 0.0000 0.4003
O ×1 at 0.3752 0.0000 0.6601
O ×1 at 0.8413 0.0000 0.6018
O ×1 at 0.3396 0.0000 0.1468
O ×1 at 0.6426 0.0000 0.3387
Volume 340.7 Å³ per formula unit, formation energy -2387 kcal/mol

---

Ca2BiSbO6
Space group P4/mnc (No. 128), 20 atoms in the conventional cell
Cell: a = 5.748 Å, c = 8.393 Å
Ca ×4 at 0.5000 0.0000 0.7500
Bi ×2 at 0.5000 0.5000 0.5000
Sb ×2 at 0.5000 0.5000 0.0000
O ×4 at 0.5000 0.5000 0.7660
O ×8 at 0.6875 0.1434 0.5000
Volume 138.6 Å³ per formula unit, formation energy -499 kcal/mol
Same arrangement of atoms: Ca2LaSbO6

---

Ru3Cl
Space group Fm-3m (No. 225), 16 atoms in the conventional cell
Cell: a = 6.097 Å
Ru ×8 at 0.7500 0.7500 0.7500
Ru ×4 at 0.0000 0.5000 0.0000
Cl ×4 at 0.5000 0.0000 0.5000
Volume 56.7 Å³ per formula unit, formation energy 91 kcal/mol
Same arrangement of atoms: NaMg3, RbTl3, CeCd3, IrGe3

---

KAgC2N2S2
Space group Pbca (No. 61), 64 atoms in the conventional cell
Cell: a = 6.630 Å, b = 17.801 Å, c = 10.685 Å
K ×8 at 0.1514 0.7310 0.6270
Ag ×8 at 0.1722 0.9970 0.6261
C ×8 at 0.0292 0.8748 0.8496
C ×8 at 0.3272 0.3688 0.3964
S ×8 at 0.5180 0.1097 0.9911
S ×8 at 0.4495 0.4677 0.8503
N ×8 at 0.0172 0.8091 0.8539
N ×8 at 0.3083 0.8520 0.3319
Volume 157.6 Å³ per formula unit, formation energy -28 kcal/mol

---

Pm2CuAu
Space group Fm-3m (No. 225), 16 atoms in the conventional cell
Cell: a = 7.158 Å
Pm ×8 at 0.2500 0.2500 0.7500
Cu ×4 at 0.0000 0.5000 0.0000
Au ×4 at 0.5000 0.0000 0.5000
Volume 91.7 Å³ per formula unit, formation energy -43 kcal/mol
Same arrangement of atoms: MgPm2Si, Y2CuAg, Pm2ZnSi, Ca2AgGe

---

MgMo3WTe4Se2S2
Space group R3m (No. 160), 39 atoms in the conventional cell
Cell: a = 3.344 Å, c = 88.452 Å
Mg ×3 at 0.3333 0.6667 0.5235
Te ×3 at 0.3333 0.6667 0.4886
Te ×3 at 0.3333 0.6667 0.5585
Te ×3 at 0.6667 0.3333 0.2674
Te ×3 at 0.3333 0.6667 0.4463
Mo ×3 at 0.3333 0.6667 0.2462
Mo ×3 at 0.6667 0.3333 0.3228
Mo ×3 at 0.6667 0.3333 0.4675
W ×3 at 0.3333 0.6667 0.3931
Se ×3 at 0.3333 0.6667 0.3414
Se ×3 at 0.3333 0.6667 0.3042
S ×3 at 0.6667 0.3333 0.3760
S ×3 at 0.6667 0.3333 0.4101
Volume 285.4 Å³ per formula unit, formation energy -139 kcal/mol

---

Nd2WO6
Space group P2_12_12_1 (No. 19), 36 atoms in the conventional cell
Cell: a = 5.344 Å, b = 9.208 Å, c = 10.131 Å
Nd ×4 at 0.4728 0.6039 0.0379
Nd ×4 at 0.9727 0.7800 0.3691
W ×4 at 0.4577 0.9954 0.1488
O ×4 at 0.2465 0.0904 0.0089
O ×4 at 0.7221 0.1096 0.0627
O ×4 at 0.5660 0.8494 0.0225
O ×4 at 0.1854 0.8627 0.7590
O ×4 at 0.8267 0.0495 0.7850
O ×4 at 0.3067 0.1375 0.6776
Volume 124.6 Å³ per formula unit, formation energy -672 kcal/mol

---

Na3ZnScP2SO12
Space group Cc (No. 9), 80 atoms in the conventional cell
Cell: a = 15.270 Å, b = 8.893 Å, c = 8.858 Å, β = 125.21 °
Na ×4 at 0.3312 0.4303 0.8919
Na ×4 at 0.1841 0.9333 0.6161
Na ×4 at 0.2626 0.2413 0.5141
Sc ×4 at 0.0996 0.2494 0.6436
Zn ×4 at 0.3991 0.2413 0.3510
P ×4 at 0.9968 0.0483 0.2477
P ×4 at 0.3465 0.0967 0.9626
S ×4 at 0.1496 0.5919 0.5375
O ×4 at 0.4291 0.4499 0.2848
O ×4 at 0.5411 0.1331 0.4684
O ×4 at 0.3253 0.1340 0.1061
O ×4 at 0.0684 0.0527 0.7180
O ×4 at 0.9552 0.3375 0.5226
O ×4 at 0.1719 0.3739 0.8997
O ×4 at 0.4209 0.3565 0.5774
O ×4 at 0.3365 0.0717 0.4261
O ×4 at 0.2250 0.3282 0.2121
O ×4 at 0.0772 0.1447 0.4174
O ×4 at 0.1681 0.4285 0.5758
O ×4 at 0.2618 0.1774 0.7770
Volume 245.7 Å³ per formula unit, formation energy -1163 kcal/mol